Cu3Zr2O16F14 polymorphs (calculated, ±7 meV/atom)

1) P1, 545.9 Å³ per formula unit, relative energy 0 meV/atom
   Zr: 7 F at 1.89–2.29 Å
   Cu: 0 to 1 O at 1.83–2.44 Å, 2 to 4 F at 1.87–2.33 Å
   O: 0 to 2 O at 1.21–1.31 Å, 0 to 1 F at 1.44 Å, 0 to 1 Cu at 1.83–2.44 Å
   F: 0 to 2 Zr at 1.89–2.29 Å, 0 to 2 Cu at 1.87–2.33 Å, 0 to 1 O at 1.44 Å
2) P1, 524.5 Å³ per formula unit, relative energy 263 meV/atom
   Zr: 6 to 7 F at 1.88–2.60 Å, 0 to 1 O at 2.25–2.27 Å
   Cu: 1 to 4 O at 1.74–2.10 Å, 0 to 3 F at 1.82–2.33 Å
   O: 0 to 1 F at 1.41–1.47 Å, 0 to 1 Cu at 1.74–2.10 Å, 0 to 2 O at 1.20–1.31 Å, 0 to 1 Zr at 2.25–2.27 Å
   F: 0 to 2 Cu at 1.82–2.33 Å, 0 to 2 Zr at 1.88–2.60 Å, 0 to 1 O at 1.41–1.47 Å